## Mixtures of solids and their lowest-energy products at 0 K (computed)

ZnS + B2S3: no products of lower energy found
TlF + PrF3: no products of lower energy found
Li2Te + Lu: no products of lower energy found
KCl + Tl: no products of lower energy found
Cr2S3 + 3 Pr2S3 -> 2 Pr3CrS6   -9 ± 40 kJ/mol
PbBr2 + AuBr3: no products of lower energy found

* * *

CeCl3 + Er: no products of lower energy found
YbBr3 + NdBr3: no products of lower energy found
3 GeF2 + 2 Tl -> 2 Ge + Tl2GeF6   -194 ± 20 kJ/mol
MgO + ReO2: no products of lower energy found
2 CuF2 + 2 Tl -> Cu + Tl2CuF4   -134 ± 15 kJ/mol
Tb2Se3 + Yb2Se3: no products of lower energy found
GeF4 + 2 Ca -> Ge + 2 CaF2   -1229 ± 13 kJ/mol
SnSe + RuSe2: no products of lower energy found

* * *

HCl + ZrCl4: no products of lower energy found
YbBr3 + SrBr2: no products of lower energy found
3 NiSe + 2 Nd → 3 Ni + Nd2Se3   -198 ± 7 kcal/mol
CsBr + SiBr4: no products of lower energy found
TlI + YI3: no products of lower energy found
AsI3 + LaI3: no products of lower energy found
Rh2Se3 + 3 Mg → 2 Rh + 3 MgSe   -152 ± 7 kcal/mol
Re2O7 + IrO2: no products of lower energy found
PdCl2 + CeCl3: no products of lower energy found
13 MoO3 + 18 WO2 → 13 MoO2 + W18O49   -305 ± 15 kcal/mol

* * *

Nd2Te3 + Sm2Te3: no products of lower energy found
BaI2 + Be: no products of lower energy found
AsI3 + Ga -> As + GaI3   -153 ± 10 kJ/mol
MoF6 + 3 Sr -> Mo + 3 SrF2   -2071 ± 19 kJ/mol
Nd2Se3 + PdSe: no products of lower energy found
9 CuO + 3 U -> 7 Cu + Cu2O + U3O8   -2412 ± 40 kJ/mol
CeN + Zn3N2: no products of lower energy found
SrSe + Na2Se: no products of lower energy found

* * *

Y2S3 + As2S3: no products of lower energy found
3 NiO + 2 Gd ⟶ 3 Ni + Gd2O3   -1127 ± 15 kJ/mol
MnO + CeO2: no products of lower energy found
CaBr2 + DyBr3: no products of lower energy found
3 MnF2 + 2 Ho ⟶ 3 Mn + 2 HoF3   -811 ± 20 kJ/mol
In2Se3 + Ho2Se3: no products of lower energy found

* * *

YbCl3 + TiCl4: no products of lower energy found
GeSe + Mn ⟶ Ge + MnSe   -138 ± 11 kJ/mol